Crystal structure (computed, from a machine-learned potential, ±0.03 eV/atom)

### Na2TeO5
Space group Cmcm (No. 63), 32 atoms in the conventional cell
Cell: a = 6.576 Å, b = 13.230 Å, c = 7.054 Å
Na ×4 at 0.0000 0.5000 0.0000; neighbours 6 O at 2.09–3.02 Å
Na ×4 at 0.5000 0.7161 0.2500; neighbours 8 O at 2.37–2.75 Å
Te ×4 at 0.0000 0.7225 0.2500; neighbours 5 O at 1.82–2.12 Å
O ×4 at 0.5000 0.9149 0.7500; neighbours 1 Te at 1.82 Å, 2 Na at 2.09 Å
O ×16 at 0.7767 0.6986 0.4627; neighbours 1 O at 1.50 Å, 1 Te at 2.12 Å, 3 Na at 2.37–3.02 Å
Volume 153.4 Å³ per formula unit, formation energy -0.986 eV/atom